# Polymorphs of BaMg2N2 (computed, from a machine-learned potential, ±0.8 kcal/mol)

1) P-3m1, 78.1 Å³ per formula unit, energy above the lowest 0.0 kcal/mol
   Ba: 6 N at 2.88 Å
   Mg: 4 N at 2.20 Å
   N: 4 Mg at 2.20 Å, 3 Ba at 2.88 Å
2) I4/mcm, 89.1 Å³ per formula unit, energy above the lowest 16.6 kcal/mol
   Ba: 8 N at 3.18 Å
   Mg: 3 N at 1.97–2.04 Å
   N: 3 Mg at 1.97–2.04 Å, 4 Ba at 3.18 Å

---

# Polymorphs of BaMg3 (±0.6 kcal/mol)

1) Pm, 123.1 Å³ per formula unit, relative energy 6.7 kcal/mol; a = 3.455 Å, b = 5.117 Å, c = 7.173 Å, β = 103.9 °
   Ba (0.822, 0.500, 0.141): 4 Ba at 3.46–5.12 Å, 11 Mg at 3.52–3.86 Å
   Mg (0.564, 0.500, 0.635): 8 Mg at 2.99–3.46 Å, 3 Ba at 3.52–3.86 Å
   Mg (0.459, 0.000, 0.414): 6 Mg at 2.99–3.46 Å, 4 Ba at 3.62 Å
   Mg (0.155, 0.000, 0.810): 8 Mg at 3.25–3.46 Å, 4 Ba at 3.85 Å

2) I4/mmm, 119.8 Å³ per formula unit, relative energy 0.0 kcal/mol; a = 5.540 Å, c = 7.808 Å
   Ba (0.500, 0.500, 0.500): 14 Mg at 3.39–3.92 Å
   Mg (0.500, 0.500, 0.000): 8 Mg at 3.39 Å, 6 Ba at 3.90 Å
   Mg (0.000, 0.500, 0.250): 4 Mg at 3.39 Å, 4 Ba at 3.39 Å